Crystal structure (calculated, ±3 kJ/mol per atom)

Na2Hf4Si5Ge4S7O48
Space group P1 (No. 1), 210 atoms in the conventional cell
Cell: a = 8.683 Å, b = 14.495 Å, c = 22.274 Å, α = 87.04 °, β = 89.30 °, γ = 89.04 °
Na: neighbours 6 to 8 O at 2.23–3.05 Å
Hf: neighbours 6 O at 1.88–2.25 Å
Si: neighbours 4 O at 1.57–1.67 Å
Ge: neighbours 4 to 6 O at 1.69–2.10 Å
S: neighbours 4 O at 1.42–1.54 Å
O: neighbours 0 to 1 Si at 1.57–1.67 Å, 0 to 1 Ge at 1.69–2.10 Å, 0 to 1 S at 1.42–1.54 Å, 0 to 1 Hf at 1.88–2.25 Å, 0 to 1 Na at 2.23–3.05 Å
Volume 933.0 Å³ per formula unit, formation energy -15689 kJ/mol